Crystal structure (computed, ±0.07 eV per atom)

U2Pt2Sn
Space group P4/mbm (No. 127), 10 atoms in the conventional cell
Cell: a = 7.596 Å, c = 3.777 Å
U ×4 at 0.6735 0.1735 0.5000; neighbours 6 Pt at 2.84–3.00 Å, 4 Sn at 3.38 Å, 7 U at 3.73–3.97 Å
Sn ×2 at 0.0000 0.0000 0.0000; neighbours 4 Pt at 2.98 Å, 8 U at 3.38 Å
Pt ×4 at 0.1296 0.6296 0.0000; neighbours 1 Pt at 2.78 Å, 6 U at 2.84–3.00 Å, 2 Sn at 2.98 Å
Volume 109.0 Å³ per formula unit, formation energy -3.75 eV per formula unit
Same arrangement of atoms: Ho2Ni2In, Er2Cu2In, Pu2Rh2In, Ce2Pd2Pb